# Li5FeTi6O16 polymorphs (calculated, from a machine-learned potential, ±7 meV/atom)

1) P1, 287.1 Å³ per formula unit, relative energy 34 meV/atom
   Li: 4 to 6 O at 1.95–2.11 Å
   Ti: 6 O at 1.78–2.18 Å, 0 to 1 Ti at 2.85–2.88 Å
   Fe: 4 O at 1.87–1.96 Å
   O: 2 to 3 Ti at 1.78–2.18 Å, 0 to 2 Li at 1.95–2.11 Å, 0 to 1 Fe at 1.87–1.96 Å
2) P2_1, 286.5 Å³ per formula unit, relative energy 0 meV/atom
   Li: 4 to 6 O at 1.95–2.13 Å
   Ti: 6 O at 1.82–2.16 Å, 0 to 1 Ti at 2.87 Å
   Fe: 4 O at 1.89 Å
   O: 2 to 3 Ti at 1.82–2.16 Å, 0 to 2 Li at 1.95–2.13 Å, 0 to 1 Fe at 1.89 Å